Crystal structures (calculated, ±0.05 eV per atom)

### LaPrNi10
Space group Pmmm (No. 47), 12 atoms in the conventional cell
Cell: a = 3.952 Å, b = 4.961 Å, c = 8.596 Å
La ×1; neighbours 18 Ni at 2.88–3.19 Å, 4 La at 3.95–4.96 Å, 4 Pr at 4.96 Å
Pr ×1; neighbours 18 Ni at 2.84–3.17 Å, 4 Pr at 3.95–4.96 Å, 4 La at 4.96 Å
Ni ×2; neighbours 9 Ni at 2.43–2.86 Å, 2 Pr at 2.85 Å, 1 La at 2.89 Å
Ni ×2; neighbours 9 Ni at 2.44–2.91 Å, 1 Pr at 2.84 Å, 2 La at 2.88 Å
Ni ×1; neighbours 8 Ni at 2.43–2.47 Å, 4 Pr at 3.17 Å
Ni ×1; neighbours 8 Ni at 2.45–2.49 Å, 4 La at 3.17 Å
Ni ×4; neighbours 8 Ni at 2.44–2.49 Å, 2 Pr at 3.16 Å, 2 La at 3.19 Å
Volume 168.5 Å³ per formula unit, formation energy -3.26 eV per formula unit

---

### NiB4O7
Space group Cmcm (No. 63), 48 atoms in the conventional cell
Cell: a = 10.810 Å, b = 6.338 Å, c = 5.154 Å
Ni ×4; neighbours 5 O at 1.99–2.04 Å
B ×8; neighbours 4 O at 1.44–1.54 Å
B ×8; neighbours 4 O at 1.44–1.54 Å
O ×4; neighbours 2 B at 1.46 Å, 1 Ni at 2.04 Å
O ×8; neighbours 3 B at 1.54 Å
O ×16; neighbours 2 B at 1.44 Å, 1 Ni at 1.99 Å
Volume 88.3 Å³ per formula unit, formation energy -29.74 eV per formula unit